## Relaxed crystal structures (computed, machine-learned potential, ±0.05 eV per atom)

### Ta4Rh3Pd9
Space group P-6m2 (No. 187), 16 atoms in the conventional cell
Cell: a = 5.498 Å, c = 9.010 Å
Ta ×1 at 0.3333 0.6667 0.0000
Ta ×1 at 0.0000 0.0000 0.5000
Ta ×2 at 0.6667 0.3333 0.2342
Pd ×3 at 0.5009 0.4991 0.5000
Pd ×6 at 0.6682 0.8341 0.2503
Rh ×3 at 0.8351 0.1649 0.0000
Volume 235.9 Å³ per formula unit, formation energy -8.68 eV per formula unit

---

### Tm2RhPd
Space group Fm-3m (No. 225), 16 atoms in the conventional cell
Cell: a = 6.767 Å
Tm ×8 at 0.7500 0.2500 0.2500
Pd ×4 at 0.0000 0.0000 0.0000
Rh ×4 at 0.0000 0.5000 0.0000
Volume 77.5 Å³ per formula unit, formation energy -3.77 eV per formula unit
Same arrangement of atoms: Er2OsAg, Sc2RuCo, NaAuCd2, TaVMo2